# Relaxed crystal structures (calculated, from a machine-learned potential, ±1.2 kcal/mol per atom)

### K3Hg
Space group C2 (No. 5), 8 atoms in the conventional cell
Cell: a = 11.048 Å, b = 6.391 Å, c = 6.387 Å, β = 125.16 °
K ×4; neighbours 4 Hg at 3.90–3.92 Å, 10 K at 3.91–4.52 Å
K ×2; neighbours 8 K at 3.91 Å
Hg ×2; neighbours 8 K at 3.90–3.92 Å
Volume 184.3 Å³ per formula unit, formation energy -2 kcal/mol

### K2MgZn2P6O18
Space group Pm (No. 6), 29 atoms in the conventional cell
Cell: a = 6.840 Å, b = 9.880 Å, c = 6.855 Å, β = 119.89 °
K ×2; neighbours 9 O at 2.75–3.33 Å
Mg ×1; neighbours 1 O at 2.58 Å
Zn ×2; neighbours 6 O at 2.06–2.17 Å
P ×1; neighbours 4 O at 1.48–1.62 Å
P ×1; neighbours 4 O at 1.48–1.62 Å
P ×1; neighbours 4 O at 1.49–1.60 Å
P ×1; neighbours 4 O at 1.48–1.62 Å
P ×1; neighbours 4 O at 1.48–1.60 Å
P ×1; neighbours 4 O at 1.48–1.61 Å
O ×2; neighbours 1 P at 1.48 Å, 1 Zn at 2.15 Å, 1 K at 2.76 Å
O ×2; neighbours 1 P at 1.48 Å, 1 Zn at 2.17 Å, 1 K at 2.77 Å
O ×2; neighbours 1 P at 1.48 Å, 1 Zn at 2.07 Å, 1 K at 3.30 Å
O ×2; neighbours 1 P at 1.48 Å, 1 Zn at 2.16 Å, 1 K at 2.75 Å
O ×2; neighbours 1 P at 1.49 Å, 1 Zn at 2.06 Å, 1 K at 3.33 Å
O ×2; neighbours 1 P at 1.48 Å, 1 Zn at 2.06 Å, 1 K at 3.27 Å
O ×1; neighbours 2 P at 1.60–1.62 Å, 2 K at 3.20 Å
O ×1; neighbours 2 P at 1.60–1.62 Å, 2 K at 3.17 Å
O ×1; neighbours 2 P at 1.59–1.60 Å
O ×1; neighbours 2 P at 1.60–1.62 Å, 2 K at 3.20 Å
O ×1; neighbours 2 P at 1.58–1.60 Å
O ×1; neighbours 2 P at 1.59–1.61 Å, 1 Mg at 2.58 Å
Volume 401.6 Å³ per formula unit, formation energy -1478 kcal/mol